Relaxed crystal structure (calculated, ±5 kJ/mol per atom)

MgLa2Si2
Space group P4/mbm (No. 127), 10 atoms in the conventional cell
Cell: a = 7.474 Å, c = 4.455 Å
La ×4; neighbours 6 Si at 3.11–3.17 Å, 4 Mg at 3.53 Å, 7 La at 3.81–4.45 Å
Mg ×2; neighbours 4 Si at 3.01 Å, 8 La at 3.53 Å
Si ×4; neighbours 1 Si at 2.41 Å, 2 Mg at 3.01 Å, 6 La at 3.11–3.17 Å
Volume 124.4 Å³ per formula unit, formation energy -348 kJ/mol


Relaxed crystal structures (±1.2 kcal/mol per atom)

### MgLa2Si4
Space group P1 (No. 1), 28 atoms in the conventional cell
Cell: a = 5.969 Å, b = 8.330 Å, c = 13.321 Å, α = 81.21 °, β = 82.29 °, γ = 73.27 °
La ×1 at 0.0570 0.4690 0.6608; neighbours 8 Si at 3.13–3.47 Å, 2 Mg at 3.31–3.60 Å, 6 La at 3.69–4.37 Å
La ×1 at 0.1077 0.9401 0.6422; neighbours 7 Si at 2.90–3.60 Å, 3 Mg at 3.34–3.53 Å, 7 La at 3.50–4.72 Å
La ×1 at 0.6858 0.5436 0.1128; neighbours 10 Si at 3.06–3.67 Å, 3 Mg at 3.10–3.65 Å, 5 La at 3.79–4.95 Å
La ×1 at 0.5894 0.3070 0.8611; neighbours 7 Si at 2.93–3.62 Å, 3 Mg at 3.32–3.50 Å, 7 La at 3.54–4.72 Å
La ×1 at 0.6334 0.7803 0.8467; neighbours 8 Si at 3.13–3.41 Å, 2 Mg at 3.31–3.71 Å, 6 La at 3.79–4.35 Å
La ×1 at 0.3427 0.2140 0.1129; neighbours 10 Si at 3.08–3.47 Å, 4 Mg at 3.49–4.12 Å, 4 La at 3.54–4.09 Å
La ×1 at 0.9945 0.6961 0.4008; neighbours 10 Si at 3.05–3.47 Å, 2 Mg at 3.12–3.70 Å, 5 La at 3.69–4.95 Å
La ×1 at 0.3587 0.0332 0.3953; neighbours 10 Si at 3.08–3.39 Å, 3 Mg at 3.46–4.01 Å, 4 La at 3.50–4.02 Å
Mg ×1 at 0.8481 0.1214 0.2534; neighbours 6 Si at 2.73–2.93 Å, 6 La at 3.46–3.70 Å
Mg ×1 at 0.1147 0.6357 0.1721; neighbours 7 Si at 2.58–3.13 Å, 4 La at 3.10–3.55 Å
Mg ×1 at 0.5394 0.1513 0.6481; neighbours 3 Si at 2.73–2.85 Å, 6 La at 3.31–4.01 Å, 1 Mg at 3.34 Å
Mg ×1 at 0.1565 0.1037 0.8496; neighbours 3 Si at 2.73–2.87 Å, 6 La at 3.31–4.12 Å, 1 Mg at 3.34 Å
Si ×1 at 0.8211 0.0492 0.4668; neighbours 2 Si at 2.50–2.57 Å, 2 Mg at 2.81–2.85 Å, 4 La at 2.96–3.19 Å
Si ×1 at 0.4450 0.6690 0.5131; neighbours 3 Si at 2.39–2.59 Å, 5 La at 3.12–3.47 Å
Si ×1 at 0.2178 0.9093 0.0336; neighbours 3 Si at 2.44–2.63 Å, 2 Mg at 2.73–2.86 Å, 3 La at 3.20–3.62 Å
Si ×1 at 0.2627 0.5670 0.9854; neighbours 2 Si at 2.37–2.52 Å, 1 Mg at 2.62 Å, 5 La at 3.01–3.67 Å
Si ×1 at 0.8857 0.1965 0.0375; neighbours 3 Si at 2.50–2.63 Å, 2 Mg at 2.84–2.87 Å, 4 La at 3.00–3.23 Å
Si ×1 at 0.8076 0.9207 0.0265; neighbours 3 Si at 2.44–2.50 Å, 1 Mg at 3.13 Å, 4 La at 3.23–3.62 Å
Si ×1 at 0.4700 0.3707 0.4716; neighbours 3 Si at 2.38–2.59 Å, 1 Mg at 2.75 Å, 3 La at 3.30–3.43 Å
Si ×1 at 0.8837 0.3281 0.4816; neighbours 3 Si at 2.41–2.50 Å, 4 La at 3.22–3.60 Å
Si ×1 at 0.6681 0.8316 0.5951; neighbours 2 Si at 2.57 Å, 1 Mg at 2.73 Å, 6 La at 3.17–3.39 Å
Si ×1 at 0.5059 0.5746 0.6888; neighbours 2 Si at 2.39–2.43 Å, 5 La at 2.93–3.31 Å
Si ×1 at 0.2912 0.8645 0.2129; neighbours 2 Si at 2.36–2.44 Å, 2 Mg at 2.58–2.93 Å, 4 La at 3.09–3.33 Å
Si ×1 at 0.1835 0.6789 0.8153; neighbours 2 Si at 2.37–2.43 Å, 5 La at 2.90–3.37 Å
Si ×1 at 0.0206 0.4206 0.9104; neighbours 2 Si at 2.52–2.56 Å, 1 Mg at 2.74 Å, 6 La at 3.16–3.47 Å
Si ×1 at 0.6866 0.8659 0.2098; neighbours 2 Si at 2.36–2.46 Å, 2 Mg at 2.74–2.75 Å, 4 La at 3.15–3.24 Å
Si ×1 at 0.4120 0.3842 0.2970; neighbours 2 Si at 2.38–2.42 Å, 2 Mg at 2.81–2.93 Å, 4 La at 3.10–3.36 Å
Si ×1 at 0.0100 0.3735 0.2998; neighbours 2 Si at 2.42–2.44 Å, 2 Mg at 2.72 Å, 4 La at 3.16–3.25 Å
Volume 156.0 Å³ per formula unit, formation energy -61 kcal/mol

### Mg6LaSi
Space group Amm2 (No. 38), 16 atoms in the conventional cell
Cell: a = 4.842 Å, b = 5.902 Å, c = 13.388 Å
La ×2 at 0.0000 0.5000 0.6981; neighbours 2 Si at 3.10 Å, 14 Mg at 3.26–4.00 Å, 2 La at 4.84 Å
Mg ×4 at 0.0000 0.2459 0.9397; neighbours 8 Mg at 2.90–3.49 Å, 1 Si at 2.93 Å, 2 La at 3.57–3.75 Å
Mg ×4 at 0.5000 0.7502 0.5731; neighbours 2 Si at 2.93 Å, 6 Mg at 2.95–3.21 Å, 2 La at 3.29 Å
Mg ×2 at 0.5000 0.5000 0.8617; neighbours 8 Mg at 3.03–3.19 Å, 2 La at 3.26 Å
Mg ×2 at 0.5000 0.0000 0.7864; neighbours 8 Mg at 3.12–3.49 Å, 4 La at 4.00 Å
Si ×2 at 0.0000 0.0000 0.6274; neighbours 6 Mg at 2.93 Å, 2 La at 3.10 Å
Volume 191.3 Å³ per formula unit, formation energy -10 kcal/mol

### Mg14LaSn
Space group P-6m2 (No. 187), 16 atoms in the conventional cell
Cell: a = 6.526 Å, c = 10.395 Å
La ×1 at 0.0000 0.0000 0.5000; neighbours 12 Mg at 3.26–3.29 Å
Mg ×3 at 0.9913 0.4956 0.0000; neighbours 10 Mg at 3.15–3.35 Å, 2 Sn at 3.26 Å
Mg ×3 at 0.0155 0.5077 0.5000; neighbours 10 Mg at 3.11–3.41 Å, 2 La at 3.26 Å
Mg ×6 at 0.1672 0.8328 0.2407; neighbours 1 Sn at 3.14 Å, 10 Mg at 3.15–3.27 Å, 1 La at 3.29 Å
Mg ×2 at 0.6667 0.3333 0.2625; neighbours 12 Mg at 3.16–3.29 Å
Sn ×1 at 0.0000 0.0000 0.0000; neighbours 12 Mg at 3.14–3.26 Å
Volume 383.4 Å³ per formula unit, formation energy -8 kcal/mol

### Mg6LaSn
Space group Pm (No. 6), 8 atoms in the conventional cell
Cell: a = 6.303 Å, b = 4.981 Å, c = 6.641 Å, β = 106.03 °
La ×1 at 0.6257 0.5000 0.3968; neighbours 2 Sn at 3.15–3.29 Å, 12 Mg at 3.30–4.20 Å, 2 La at 4.98 Å
Mg ×1 at 0.6826 0.5000 0.9055; neighbours 8 Mg at 3.15–3.50 Å, 1 Sn at 3.17 Å, 2 La at 3.30–3.38 Å
Mg ×1 at 0.1635 0.5000 0.8037; neighbours 8 Mg at 3.03–3.28 Å, 2 Sn at 3.29–3.38 Å, 2 La at 3.71–4.20 Å
Mg ×1 at 0.8517 0.0000 0.2000; neighbours 2 Sn at 2.94 Å, 6 Mg at 3.11–3.37 Å, 2 La at 3.31 Å
Mg ×1 at 0.3384 0.0000 0.0822; neighbours 7 Mg at 3.11–3.45 Å, 2 Sn at 3.39 Å, 2 La at 3.43 Å
Mg ×1 at 0.3518 0.0000 0.6052; neighbours 8 Mg at 3.19–3.50 Å, 2 Sn at 3.32 Å, 2 La at 3.52 Å
Mg ×1 at 0.8785 0.0000 0.7101; neighbours 9 Mg at 3.03–3.35 Å, 2 La at 3.35 Å
Sn ×1 at 0.1078 0.5000 0.2963; neighbours 9 Mg at 2.94–3.39 Å, 2 La at 3.15–3.29 Å
Volume 200.4 Å³ per formula unit, formation energy -28 kcal/mol

### SrMg2La
Space group P4/mmm (No. 123), 4 atoms in the conventional cell
Cell: a = 5.764 Å, c = 4.022 Å
Sr ×1 at 0.5000 0.5000 0.0000; neighbours 8 Mg at 3.51 Å, 2 Sr at 4.02 Å, 4 La at 4.08 Å
La ×1 at 0.0000 0.0000 0.0000; neighbours 8 Mg at 3.51 Å, 2 La at 4.02 Å, 4 Sr at 4.08 Å
Mg ×2 at 0.0000 0.5000 0.5000; neighbours 4 Sr at 3.51 Å, 4 La at 3.51 Å
Volume 133.6 Å³ per formula unit, formation energy -7 kcal/mol

### SrMg6La
Space group Amm2 (No. 38), 16 atoms in the conventional cell
Cell: a = 5.279 Å, b = 7.027 Å, c = 12.167 Å
Sr ×2 at 0.0000 0.5000 0.9166; neighbours 12 Mg at 3.44–3.52 Å, 6 La at 4.82–4.85 Å
La ×2 at 0.5000 0.5000 0.5847; neighbours 12 Mg at 3.37–3.52 Å, 6 Sr at 4.82–4.85 Å
Mg ×4 at 0.5000 0.7733 0.8272; neighbours 6 Mg at 3.19–3.26 Å, 2 Sr at 3.44 Å, 2 La at 3.52 Å
Mg ×2 at 0.5000 0.0000 0.5982; neighbours 6 Mg at 3.21–3.25 Å, 2 Sr at 3.44 Å, 2 La at 3.52 Å
Mg ×4 at 0.0000 0.2400 0.6702; neighbours 6 Mg at 3.25–3.38 Å, 2 La at 3.37 Å, 2 Sr at 3.51 Å
Mg ×2 at 0.0000 0.0000 0.9113; neighbours 6 Mg at 3.25–3.38 Å, 2 La at 3.38 Å, 2 Sr at 3.51 Å
Volume 225.7 Å³ per formula unit, formation energy -12 kcal/mol

### Mg6LaTi
Space group P2/m (No. 10), 8 atoms in the conventional cell
Cell: a = 6.218 Å, b = 4.894 Å, c = 6.505 Å, β = 105.60 °
La ×1 at 0.5000 0.5000 0.0000; neighbours 2 Ti at 3.11 Å, 12 Mg at 3.28–3.86 Å, 2 La at 4.89 Å
Mg ×2 at 0.7677 0.5000 0.5288; neighbours 8 Mg at 2.97–3.42 Å, 1 Ti at 3.02 Å, 2 La at 3.39–3.86 Å
Mg ×2 at 0.6625 0.0000 0.7415; neighbours 6 Mg at 2.97–3.25 Å, 2 La at 3.28 Å, 2 Ti at 3.36 Å
Mg ×2 at 0.1451 0.0000 0.7481; neighbours 8 Mg at 2.99–3.42 Å, 2 Ti at 3.21 Å, 2 La at 3.41 Å
Ti ×1 at 0.0000 0.5000 0.0000; neighbours 10 Mg at 3.02–3.36 Å, 2 La at 3.11 Å
Volume 190.7 Å³ per formula unit, formation energy 16 kcal/mol

### Mg6LaTi
Space group P-6m2 (No. 187), 8 atoms in the conventional cell
Cell: a = 6.544 Å, c = 5.097 Å
La ×1 at 0.6667 0.3333 0.5000; neighbours 12 Mg at 3.22–3.27 Å, 6 Ti at 4.56 Å, 2 La at 5.10 Å
Mg ×3 at 0.4936 0.9872 0.0000; neighbours 8 Mg at 3.15–3.40 Å, 2 La at 3.22 Å, 2 Ti at 3.27 Å
Mg ×3 at 0.1610 0.3221 0.5000; neighbours 2 Ti at 3.13 Å, 8 Mg at 3.16–3.38 Å, 2 La at 3.27 Å
Ti ×1 at 0.0000 0.0000 0.0000; neighbours 12 Mg at 3.13–3.27 Å, 6 La at 4.56 Å
Volume 189.1 Å³ per formula unit, formation energy 13 kcal/mol